Crystal structures (computed, ±0.05 eV/atom)

BeDyCu4
Space group P-6m2 (No. 187), 6 atoms in the conventional cell
Cell: a = 5.040 Å, c = 3.857 Å
Dy ×1 at 0.0000 0.0000 0.5000; neighbours 15 Cu at 2.91–3.17 Å, 3 Be at 2.91 Å, 2 Dy at 3.86 Å
Be ×1 at 0.3333 0.6667 0.5000; neighbours 6 Cu at 2.39 Å, 3 Dy at 2.91 Å
Cu ×1 at 0.6667 0.3333 0.5000; neighbours 6 Cu at 2.44 Å, 3 Dy at 2.91 Å
Cu ×3 at 0.0087 0.5044 0.0000; neighbours 2 Be at 2.39 Å, 6 Cu at 2.44–2.59 Å, 4 Dy at 3.17 Å
Volume 84.9 Å³ per formula unit, formation energy -0.138 eV/atom
Same arrangement of atoms: BeTbCu4, BeSmCu4

Li9Co5Mn2O16
Space group P2/m (No. 10), 32 atoms in the conventional cell
Cell: a = 4.949 Å, b = 5.619 Å, c = 9.334 Å, β = 100.89 °
Li ×2 at 0.0000 0.7288 0.5000; neighbours 6 O at 2.01–2.16 Å
Li ×2 at 0.2562 0.5000 0.7333; neighbours 6 O at 1.95–2.21 Å
Li ×2 at 0.5000 0.2405 0.0000; neighbours 6 O at 2.05–2.12 Å
Li ×2 at 0.2562 0.0000 0.7444; neighbours 6 O at 1.95–2.15 Å
Li ×1 at 0.5000 0.5000 0.5000; neighbours 6 O at 2.00–2.03 Å
Mn ×1 at 0.5000 0.0000 0.5000; neighbours 6 O at 1.90–1.91 Å
Mn ×1 at 0.0000 0.5000 0.0000; neighbours 6 O at 1.90 Å
Co ×4 at 0.7507 0.7487 0.7478; neighbours 6 O at 1.89–1.95 Å
Co ×1 at 0.0000 0.0000 0.0000; neighbours 6 O at 1.90 Å
O ×4 at 0.6012 0.7634 0.3752; neighbours 1 Mn at 1.90 Å, 1 Co at 1.90 Å, 4 Li at 1.95–2.10 Å
O ×2 at 0.8689 0.5000 0.6384; neighbours 2 Co at 1.89 Å, 4 Li at 1.95–2.03 Å
O ×4 at 0.1034 0.2514 0.8828; neighbours 1 Mn at 1.90 Å, 2 Co at 1.91–1.95 Å, 3 Li at 2.06–2.21 Å
O ×2 at 0.3477 0.5000 0.1288; neighbours 1 Mn at 1.90 Å, 2 Co at 1.93 Å, 3 Li at 2.12–2.13 Å
O ×2 at 0.8496 0.0000 0.6293; neighbours 2 Co at 1.91 Å, 1 Mn at 1.91 Å, 3 Li at 2.09–2.16 Å
O ×2 at 0.3464 0.0000 0.1292; neighbours 3 Co at 1.90–1.94 Å, 3 Li at 2.05–2.09 Å
Volume 254.9 Å³ per formula unit, formation energy -1.905 eV/atom

PbFe6H12S4O28
Space group R-3m (No. 166), 153 atoms in the conventional cell
Cell: a = 7.281 Å, c = 33.456 Å
Fe ×18 at 0.1690 0.3380 0.5842; neighbours 6 O at 1.94–2.09 Å
H ×18 at 0.8034 0.1966 0.5562; neighbours 1 O at 0.98 Å
H ×18 at 0.9473 0.4736 0.6141; neighbours 1 O at 0.97 Å
Pb ×3 at 0.0000 0.0000 0.5000; neighbours 12 O at 2.66–2.93 Å
S ×6 at 0.0000 0.0000 0.3456; neighbours 4 O at 1.46–1.48 Å
S ×6 at 0.3333 0.6667 0.5100; neighbours 4 O at 1.46–1.48 Å
O ×6 at 0.6667 0.3333 0.6354; neighbours 1 S at 1.46 Å
O ×18 at 0.7771 0.5542 0.4750; neighbours 1 S at 1.48 Å, 1 Fe at 2.09 Å, 1 Pb at 2.93 Å
O ×18 at 0.8775 0.1225 0.5646; neighbours 1 H at 0.98 Å, 2 Fe at 2.02 Å, 1 Pb at 2.66 Å
O ×6 at 0.3333 0.6667 0.4665; neighbours 1 S at 1.46 Å
O ×18 at 0.0699 0.5350 0.5964; neighbours 1 H at 0.97 Å, 2 Fe at 1.94 Å
O ×18 at 0.1106 0.2211 0.6398; neighbours 1 S at 1.48 Å, 1 Fe at 2.00 Å
Volume 512.0 Å³ per formula unit, formation energy -1.481 eV/atom
Same arrangement of atoms: CaAl6H12S4O28

ErNi5
Space group P6/mmm (No. 191), 6 atoms in the conventional cell
Cell: a = 4.835 Å, c = 3.936 Å
Er ×1 at 0.0000 0.0000 0.0000; neighbours 18 Ni at 2.79–3.12 Å, 2 Er at 3.94 Å
Ni ×3 at 0.0000 0.5000 0.5000; neighbours 8 Ni at 2.41 Å, 4 Er at 3.12 Å
Ni ×2 at 0.3333 0.6667 0.0000; neighbours 9 Ni at 2.41–2.79 Å, 3 Er at 2.79 Å
Volume 79.7 Å³ per formula unit, formation energy -0.309 eV/atom
Same arrangement of atoms: ErZn5, DyFe5, YFe5, CaPt5

XeWOF6
Space group P2_1/c (No. 14), 36 atoms in the conventional cell
Cell: a = 5.153 Å, b = 9.508 Å, c = 12.417 Å, β = 90.51 °
W ×4 at 0.1119 0.0223 0.7733; neighbours 1 O at 1.68 Å, 5 F at 1.85–2.21 Å
Xe ×4 at 0.4943 0.7441 0.9795; neighbours 2 F at 1.94–2.11 Å
O ×4 at 0.0152 0.8919 0.3331; neighbours 1 W at 1.68 Å
F ×4 at 0.3063 0.4088 0.9585; neighbours 1 Xe at 1.94 Å
F ×4 at 0.7160 0.4156 0.5852; neighbours 1 Xe at 2.11 Å, 1 W at 2.21 Å
F ×4 at 0.0066 0.3602 0.3845; neighbours 1 W at 1.86 Å
F ×4 at 0.5676 0.8876 0.2214; neighbours 1 W at 1.86 Å
F ×4 at 0.8393 0.5976 0.3055; neighbours 1 W at 1.86 Å
F ×4 at 0.2733 0.6256 0.2034; neighbours 1 W at 1.85 Å
Volume 152.1 Å³ per formula unit, formation energy -1.916 eV/atom

Cs2Al2Sb2O7
Space group P-3m1 (No. 164), 13 atoms in the conventional cell
Cell: a = 5.698 Å, c = 8.830 Å
Cs ×2 at 0.3333 0.6667 0.5950; neighbours 9 O at 3.10–3.34 Å
Al ×2 at 0.0000 0.0000 0.1928; neighbours 4 O at 1.70–1.77 Å
Sb ×2 at 0.3333 0.6667 0.1471; neighbours 3 O at 1.94 Å
O ×6 at 0.3349 0.1675 0.7343; neighbours 1 Al at 1.77 Å, 1 Sb at 1.94 Å, 3 Cs at 3.10–3.34 Å
O ×1 at 0.0000 0.0000 0.0000; neighbours 2 Al at 1.70 Å
Volume 248.3 Å³ per formula unit, formation energy -2.433 eV/atom